Relaxed crystal structure (calculated, machine-learned potential, ±0.03 eV per atom)

### KAgF3
Space group Pm-3m (No. 221), 5 atoms in the conventional cell
Cell: a = 4.279 Å
K ×1 at 0.0000 0.0000 0.0000; neighbours 12 F at 3.03 Å
Ag ×1 at 0.5000 0.5000 0.5000; neighbours 6 F at 2.14 Å
F ×3 at 0.5000 0.5000 0.0000; neighbours 2 Ag at 2.14 Å, 4 K at 3.03 Å
Volume 78.4 Å³ per formula unit, formation energy -9.35 eV per formula unit
Same arrangement of atoms: RbTeO3, LiTmO3, KPaO3, KCdF3